# Relaxed crystal structure (calculated, ±0.7 kcal/mol per atom)

Lu2V2O7
Space group Fd-3m (No. 227), 88 atoms in the conventional cell, origin choice 2
Cell: a = 9.873 Å
Lu ×16 at 0.5000 0.0000 0.5000
V ×16 at 0.0000 0.5000 0.0000
O ×8 at 0.6250 0.1250 0.6250
O ×48 at 0.0822 0.8750 0.3750
Volume 120.3 Å³ per formula unit, formation energy -812 kcal/mol

* * *

# Relaxed crystal structures (±3 kJ/mol per atom)

LuV2O2
Space group P1 (No. 1), 20 atoms in the conventional cell
Cell: a = 6.333 Å, b = 6.415 Å, c = 7.782 Å, α = 104.59 °, β = 110.01 °, γ = 104.72 °
Lu ×1; neighbours 5 O at 2.17–2.31 Å
Lu ×1; neighbours 5 O at 2.13–2.37 Å
Lu ×1; neighbours 3 O at 2.19–2.27 Å
Lu ×1; neighbours 4 O at 2.15–2.68 Å
V ×1; neighbours 3 O at 1.98–2.07 Å, 5 V at 2.51–2.87 Å
V ×1; neighbours 2 O at 1.89–2.18 Å, 4 V at 2.39–2.80 Å
V ×1; neighbours 3 O at 1.96–2.31 Å, 3 V at 2.36–2.85 Å
V ×1; neighbours 4 O at 1.98–2.31 Å, 2 V at 2.43–2.85 Å
V ×1; neighbours 3 O at 2.03–2.34 Å, 3 V at 2.49–2.60 Å
V ×1; neighbours 3 O at 2.00–2.31 Å, 5 V at 2.45–2.85 Å
V ×1; neighbours 1 O at 1.98 Å, 5 V at 2.36–2.87 Å
V ×1; neighbours 3 O at 2.02–2.10 Å, 3 V at 2.39–2.60 Å
O ×1; neighbours 3 V at 2.04–2.31 Å, 3 Lu at 2.28–2.68 Å
O ×1; neighbours 3 V at 1.89–2.01 Å, 1 Lu at 2.27 Å
O ×1; neighbours 3 V at 2.01–2.21 Å, 2 Lu at 2.19–2.31 Å
O ×1; neighbours 3 V at 1.98–2.18 Å, 2 Lu at 2.31–2.34 Å
O ×1; neighbours 2 V at 2.08–2.18 Å, 3 Lu at 2.21–2.25 Å
O ×1; neighbours 3 V at 1.98–2.05 Å, 2 Lu at 2.27–2.37 Å
O ×1; neighbours 2 V at 1.98–2.03 Å, 2 Lu at 2.13–2.15 Å
O ×1; neighbours 3 V at 2.02–2.34 Å, 2 Lu at 2.17–2.19 Å
Volume 66.6 Å³ per formula unit, formation energy -837 kJ/mol

Lu2WO6
Space group P2_12_12_1 (No. 19), 36 atoms in the conventional cell
Cell: a = 5.126 Å, b = 8.894 Å, c = 9.728 Å
Lu ×4; neighbours 8 O at 2.18–3.14 Å
Lu ×4; neighbours 7 O at 2.22–2.34 Å
W ×4; neighbours 6 O at 1.84–2.01 Å
O ×4; neighbours 1 W at 1.93 Å, 2 Lu at 2.18 Å
O ×4; neighbours 1 W at 1.84 Å, 2 Lu at 2.24–2.25 Å
O ×4; neighbours 1 W at 1.89 Å, 3 Lu at 2.29–3.14 Å
O ×4; neighbours 1 W at 1.87 Å, 2 Lu at 2.28 Å
O ×4; neighbours 1 W at 1.95 Å, 3 Lu at 2.22–2.50 Å
O ×4; neighbours 1 W at 2.01 Å, 3 Lu at 2.23–2.33 Å
Volume 110.9 Å³ per formula unit, formation energy -2848 kJ/mol

LuWO4
Space group I4_1/a (No. 88), 24 atoms in the conventional cell
Cell: a = 5.135 Å, c = 10.766 Å
Lu ×4; neighbours 8 O at 2.25–2.36 Å
W ×4; neighbours 8 O at 1.86–2.76 Å
O ×16; neighbours 2 W at 1.86–2.76 Å, 2 Lu at 2.25–2.36 Å
Volume 71.0 Å³ per formula unit, formation energy -1665 kJ/mol

LuWO5
Space group P2_1/c (No. 14), 28 atoms in the conventional cell
Cell: a = 5.259 Å, b = 12.203 Å, c = 6.761 Å, β = 118.45 °
Lu ×4; neighbours 8 O at 2.24–2.32 Å
W ×4; neighbours 5 O at 1.74–2.49 Å
O ×4; neighbours 1 O at 1.53 Å, 2 Lu at 2.25 Å, 1 W at 2.49 Å
O ×4; neighbours 1 W at 1.83 Å, 2 Lu at 2.27–2.32 Å
O ×4; neighbours 1 W at 1.85 Å, 2 Lu at 2.30 Å
O ×4; neighbours 1 W at 1.75 Å, 1 Lu at 2.24 Å
O ×4; neighbours 1 W at 1.74 Å, 1 Lu at 2.32 Å
Volume 95.4 Å³ per formula unit, formation energy -1820 kJ/mol

LuWO4
Space group P2/c (No. 13), 12 atoms in the conventional cell
Cell: a = 5.053 Å, b = 5.354 Å, c = 5.193 Å, β = 96.86 °
Lu ×2; neighbours 8 O at 2.25–2.44 Å
W ×2; neighbours 6 O at 1.85–2.20 Å
O ×4; neighbours 2 W at 1.95–2.20 Å, 2 Lu at 2.28–2.44 Å
O ×4; neighbours 1 W at 1.85 Å, 2 Lu at 2.25–2.29 Å
Volume 69.7 Å³ per formula unit, formation energy -1688 kJ/mol

Lu6WO12
Space group R-3 (No. 148), 57 atoms in the conventional cell
Cell: a = 9.572 Å, c = 9.103 Å
Lu ×18; neighbours 7 O at 2.14–2.65 Å
W ×3; neighbours 6 O at 1.93 Å
O ×18; neighbours 1 W at 1.93 Å, 3 Lu at 2.30–2.65 Å
O ×18; neighbours 4 Lu at 2.14–2.24 Å
Volume 240.8 Å³ per formula unit, formation energy -6725 kJ/mol
Same arrangement of atoms: Y6UO12, Ho6ReO12, Tm6ReO12, Y6WO12